## Crystal structures of RhNbO4 (calculated, from a machine-learned potential, ±0.9 kcal/mol)

a) Cmmm, 65.8 Å³ per formula unit, energy above the lowest 5.6 kcal/mol; a = 6.482 Å, b = 6.543 Å, c = 3.104 Å
   Nb (0.500, 0.500, 0.500): 6 O at 1.96–2.00 Å
   Rh (0.500, 0.000, 0.000): 6 O at 2.01 Å
   O (0.500, 0.308, 0.000): 2 Nb at 2.00 Å, 1 Rh at 2.02 Å
   O (0.302, 0.000, 0.500): 1 Nb at 1.96 Å, 2 Rh at 2.01 Å
b) I4_1md, 66.3 Å³ per formula unit, energy above the lowest 0.0 kcal/mol; a = 6.663 Å, c = 5.974 Å
   Nb (0.000, 0.500, 0.736): 6 O at 1.90–2.03 Å
   Rh (0.500, 0.000, 0.752): 6 O at 1.98–2.06 Å
   O (0.500, 0.695, 0.244): 1 Rh at 2.02 Å, 2 Nb at 2.02–2.03 Å
   O (0.500, 0.703, 0.762): 1 Nb at 1.90 Å, 2 Rh at 1.98–2.06 Å

---

## Crystal structures of RhNiP (±0.5 kcal/mol)

1) P-62m, 35.2 Å³ per formula unit, relative energy 3.2 kcal/mol
   Ni: 4 P at 2.24–2.31 Å, 2 Ni at 2.65 Å, 6 Rh at 2.68–2.70 Å
   P: 3 Ni at 2.24 Å, 6 Rh at 2.52 Å
   P: 6 Ni at 2.31 Å, 3 Rh at 2.33 Å
   Rh: 5 P at 2.33–2.52 Å, 6 Ni at 2.68–2.70 Å, 6 Rh at 3.17–3.47 Å

2) P4/nmm, 35.3 Å³ per formula unit, relative energy 0.0 kcal/mol
   Ni: 4 P at 2.27 Å, 4 Ni at 2.45 Å, 4 Rh at 2.77 Å
   P: 5 Rh at 2.25–2.55 Å, 4 Ni at 2.27 Å
   Rh: 5 P at 2.25–2.55 Å, 4 Ni at 2.77 Å, 8 Rh at 2.91–3.47 Å